## Crystal structures (calculated, machine-learned potential, ±0.07 eV per atom)

### NiH18C4N8S6O4
Space group P2_12_12_1 (No. 19), 164 atoms in the conventional cell
Cell: a = 8.629 Å, b = 9.843 Å, c = 22.846 Å
Ni ×4 at 0.4539 0.4413 0.1070; neighbours 5 S at 2.30–2.47 Å
H ×4 at 0.0040 0.9188 0.5083; neighbours 1 N at 1.01 Å
H ×4 at 0.3390 0.4377 0.4281; neighbours 1 N at 1.01 Å
H ×4 at 0.7569 0.3774 0.9476; neighbours 1 N at 1.01 Å
H ×4 at 0.1068 0.4612 0.7771; neighbours 1 N at 1.01 Å
H ×4 at 0.4942 0.2432 0.5429; neighbours 1 N at 1.01 Å
H ×4 at 0.1857 0.8870 0.7800; neighbours 1 O at 0.97 Å
H ×4 at 0.3038 0.7613 0.2652; neighbours 1 N at 1.01 Å
H ×4 at 0.2855 0.8599 0.3280; neighbours 1 N at 1.01 Å
H ×4 at 0.0142 0.5088 0.8428; neighbours 1 N at 1.02 Å
H ×4 at 0.9999 0.9818 0.4374; neighbours 1 N at 1.01 Å
H ×4 at 0.7440 0.2131 0.5858; neighbours 1 N at 1.01 Å
H ×4 at 0.0357 0.8374 0.9765; neighbours 1 N at 1.01 Å
H ×4 at 0.9576 0.3507 0.2533; neighbours 1 N at 1.01 Å
H ×4 at 0.0876 0.0773 0.0155; neighbours 1 N at 1.01 Å
H ×4 at 0.4632 0.9651 0.8116; neighbours 1 N at 1.02 Å
H ×4 at 0.7538 0.5191 0.2683; neighbours 1 O at 0.97 Å
H ×4 at 0.8785 0.0574 0.3583; neighbours 1 N at 1.01 Å
H ×4 at 0.0962 0.2235 0.2432; neighbours 1 N at 1.01 Å
C ×4 at 0.1515 0.4022 0.4793; neighbours 2 N at 1.32 Å, 1 S at 1.72 Å
C ×4 at 0.3844 0.6219 0.6864; neighbours 2 N at 1.33 Å, 1 S at 1.73 Å
C ×4 at 0.1118 0.3214 0.8419; neighbours 2 N at 1.32 Å, 1 S at 1.72 Å
C ×4 at 0.7142 0.5347 0.5276; neighbours 2 N at 1.32 Å, 1 S at 1.73 Å
S ×4 at 0.8141 0.0441 0.9788; neighbours 1 C at 1.72 Å, 1 Ni at 2.30 Å
S ×4 at 0.2304 0.7013 0.6524; neighbours 1 C at 1.73 Å, 1 Ni at 2.36 Å
S ×4 at 0.1987 0.9575 0.9127; neighbours 1 C at 1.73 Å, 1 Ni at 2.38 Å
S ×4 at 0.0671 0.2840 0.9134; neighbours 1 C at 1.72 Å, 1 Ni at 2.47 Å
S ×4 at 0.3003 0.7856 0.1397; neighbours 3 O at 1.46–1.47 Å, 1 S at 2.06 Å
S ×4 at 0.4250 0.6266 0.1745; neighbours 1 S at 2.06 Å, 1 Ni at 2.40 Å
N ×4 at 0.3202 0.7725 0.3090; neighbours 2 H at 1.01 Å, 1 C at 1.33 Å
N ×4 at 0.4386 0.0437 0.9732; neighbours 2 H at 1.01 Å, 1 C at 1.32 Å
N ×4 at 0.9647 0.8180 0.0108; neighbours 2 H at 1.01 Å, 1 C at 1.32 Å
N ×4 at 0.0808 0.4426 0.8196; neighbours 2 H at 1.01 Å, 1 C at 1.32 Å
N ×4 at 0.9414 0.9960 0.3316; neighbours 2 H at 1.01 Å, 1 C at 1.33 Å
N ×4 at 0.5484 0.1871 0.7695; neighbours 2 H at 1.01 Å, 1 C at 1.33 Å
N ×4 at 0.2953 0.9199 0.5172; neighbours 2 H at 1.01 Å, 1 C at 1.32 Å
N ×4 at 0.7557 0.8793 0.0664; neighbours 2 H at 1.01 Å, 1 C at 1.33 Å
O ×4 at 0.5939 0.3728 0.3927; neighbours 1 S at 1.46 Å
O ×4 at 0.2806 0.9296 0.7668; neighbours 2 H at 0.97 Å
O ×4 at 0.8211 0.2263 0.3965; neighbours 1 S at 1.46 Å
O ×4 at 0.7636 0.3558 0.3087; neighbours 1 S at 1.47 Å
Volume 485.1 Å³ per formula unit, formation energy -15.70 eV per formula unit

---

### NiH48C18N14S6O6
Space group R-3c (No. 167), 558 atoms in the conventional cell
Cell: a = 13.515 Å, c = 34.667 Å
Ni ×6 at 0.3333 0.6667 0.9167
H ×36 at 0.1796 0.7571 0.8907
H ×36 at 0.1715 0.9604 0.9513
H ×36 at 0.0699 0.8910 0.8970
H ×36 at 0.1325 0.8725 0.8550
H ×36 at 0.2170 0.9852 0.8871
H ×36 at 0.2030 0.8631 0.0196
H ×36 at 0.2178 0.9996 0.0133
H ×36 at 0.3365 0.9796 0.0054
C ×36 at 0.2103 0.8346 0.9419
C ×36 at 0.1474 0.8968 0.8852
C ×36 at 0.2443 0.9411 0.0025
S ×36 at 0.2508 0.7451 0.9632
N ×36 at 0.1767 0.8208 0.9053
N ×36 at 0.2100 0.9181 0.9623
N ×12 at 0.0000 0.0000 0.9475
O ×36 at 0.9497 0.8931 0.9474
Volume 914.0 Å³ per formula unit, formation energy -17.02 eV per formula unit

---

### Ni5H17C15SbNO9
Space group P-1 (No. 2), 96 atoms in the conventional cell
Cell: a = 9.658 Å, b = 11.235 Å, c = 11.306 Å, α = 118.88 °, β = 91.76 °, γ = 92.14 °
Ni ×2 at 0.2886 0.6137 0.6362; neighbours 3 C at 1.78–1.91 Å, 4 Ni at 2.49–2.92 Å, 1 Sb at 2.54 Å
Ni ×2 at 0.4178 0.6906 0.4510; neighbours 3 C at 1.78–2.04 Å, 4 Ni at 2.34–2.92 Å, 1 Sb at 2.58 Å
Ni ×2 at 0.3138 0.3659 0.5515; neighbours 3 C at 1.78–1.97 Å, 4 Ni at 2.49–2.78 Å, 1 Sb at 2.54 Å
Ni ×2 at 0.2620 0.4782 0.3841; neighbours 3 C at 1.78–1.97 Å, 4 Ni at 2.50–2.78 Å, 1 Sb at 2.55 Å
Ni ×2 at 0.5050 0.5059 0.7310; neighbours 3 C at 1.78–2.00 Å, 4 Ni at 2.34–2.88 Å, 1 Sb at 2.57 Å
Sb ×2 at 0.5448 0.6820 0.6508; neighbours 1 C at 2.17 Å, 5 Ni at 2.54–2.58 Å
H ×2 at 0.7129 0.8901 0.8355; neighbours 1 C at 1.09 Å
H ×2 at 0.5563 0.8842 0.9088; neighbours 1 C at 1.09 Å
H ×2 at 0.5825 0.0976 0.8862; neighbours 1 C at 1.09 Å
H ×2 at 0.5909 0.9966 0.7096; neighbours 1 C at 1.09 Å
H ×2 at 0.4374 0.9936 0.7875; neighbours 1 C at 1.09 Å
H ×2 at 0.9309 0.0009 0.2284; neighbours 1 C at 1.09 Å
H ×2 at 0.8664 0.8889 0.0588; neighbours 1 C at 1.09 Å
H ×2 at 0.7732 0.8995 0.1974; neighbours 1 C at 1.09 Å
H ×2 at 0.9344 0.5798 0.0743; neighbours 1 C at 1.08 Å
H ×2 at 0.7751 0.6610 0.1044; neighbours 1 C at 1.09 Å
H ×2 at 0.8742 0.6445 0.9667; neighbours 1 C at 1.08 Å
H ×2 at 0.0240 0.7284 0.2980; neighbours 1 C at 1.09 Å
H ×2 at 0.0219 0.9087 0.3653; neighbours 1 C at 1.09 Å
H ×2 at 0.8627 0.8084 0.3321; neighbours 1 C at 1.09 Å
H ×2 at 0.1530 0.7153 0.1141; neighbours 1 C at 1.09 Å
H ×2 at 0.0833 0.7781 0.0077; neighbours 1 C at 1.09 Å
H ×2 at 0.1477 0.8939 0.1765; neighbours 1 C at 1.09 Å
C ×2 at 0.2561 0.7680 0.7844; neighbours 1 O at 1.15 Å, 1 Ni at 1.78 Å
C ×2 at 0.3509 0.8525 0.5009; neighbours 1 O at 1.15 Å, 1 Ni at 1.78 Å
C ×2 at 0.2093 0.2111 0.4597; neighbours 1 O at 1.15 Å, 1 Ni at 1.78 Å
C ×2 at 0.1360 0.3497 0.2719; neighbours 1 O at 1.15 Å, 1 Ni at 1.78 Å
C ×2 at 0.4691 0.5957 0.9054; neighbours 1 O at 1.14 Å, 1 Ni at 1.78 Å
C ×2 at 0.1994 0.4878 0.6824; neighbours 1 O at 1.17 Å, 2 Ni at 1.88–1.91 Å
C ×2 at 0.1565 0.6176 0.5086; neighbours 1 O at 1.17 Å, 2 Ni at 1.88–1.91 Å
C ×2 at 0.5740 0.6782 0.3283; neighbours 1 O at 1.18 Å, 3 Ni at 1.95–2.04 Å
C ×2 at 0.3098 0.5718 0.2807; neighbours 1 O at 1.18 Å, 3 Ni at 1.97–2.00 Å
C ×2 at 0.6001 0.8829 0.8203; neighbours 2 H at 1.09 Å, 1 C at 1.52 Å, 1 Sb at 2.17 Å
C ×2 at 0.5503 0.9989 0.7997; neighbours 3 H at 1.09 Å, 1 C at 1.52 Å
C ×2 at 0.8753 0.9041 0.1613; neighbours 3 H at 1.09 Å, 1 N at 1.49 Å
C ×2 at 0.8788 0.6593 0.0690; neighbours 3 H at 1.08 Å, 1 N at 1.49 Å
C ×2 at 0.9671 0.8110 0.3000; neighbours 3 H at 1.09 Å, 1 N at 1.49 Å
C ×2 at 0.0955 0.7949 0.1106; neighbours 3 H at 1.09 Å, 1 N at 1.49 Å
N ×2 at 0.9547 0.7925 0.1603; neighbours 4 C at 1.49 Å
O ×2 at 0.2425 0.8675 0.8821; neighbours 1 C at 1.15 Å
O ×2 at 0.2992 0.9514 0.5253; neighbours 1 C at 1.15 Å
O ×2 at 0.1473 0.1103 0.3911; neighbours 1 C at 1.15 Å
O ×2 at 0.0626 0.2590 0.1991; neighbours 1 C at 1.15 Å
O ×2 at 0.4364 0.6491 0.0146; neighbours 1 C at 1.14 Å
O ×2 at 0.1182 0.4942 0.7597; neighbours 1 C at 1.17 Å
O ×2 at 0.0611 0.6801 0.5124; neighbours 1 C at 1.17 Å
O ×2 at 0.6016 0.7463 0.2781; neighbours 1 C at 1.18 Å
O ×2 at 0.2424 0.5876 0.2008; neighbours 1 C at 1.18 Å
Volume 535.9 Å³ per formula unit, formation energy -18.76 eV per formula unit

---

### NiH12C2N6S2
Space group C2/m (No. 12), 46 atoms in the conventional cell
Cell: a = 11.071 Å, b = 7.903 Å, c = 5.750 Å, β = 102.27 °
Ni ×2 at 0.0000 0.0000 0.5000; neighbours 6 N at 2.08–2.12 Å
H ×8 at 0.6588 0.3449 0.2701; neighbours 1 N at 1.02 Å
H ×8 at 0.0295 0.7372 0.2221; neighbours 1 N at 1.02 Å
H ×8 at 0.1270 0.7227 0.4772; neighbours 1 N at 1.02 Å
C ×4 at 0.2628 0.5000 0.0548; neighbours 1 N at 1.17 Å, 1 S at 1.65 Å
S ×4 at 0.1436 0.5000 0.8281; neighbours 1 C at 1.65 Å
N ×8 at 0.9110 0.1947 0.6536; neighbours 3 H at 1.02 Å, 1 Ni at 2.12 Å
N ×4 at 0.3499 0.5000 0.2112; neighbours 1 C at 1.17 Å, 1 Ni at 2.08 Å
Volume 245.8 Å³ per formula unit, formation energy -5.39 eV per formula unit

---

### NiH6C2N4S2
Space group Cm (No. 8), 30 atoms in the conventional cell
Cell: a = 9.475 Å, b = 7.588 Å, c = 5.282 Å, β = 104.76 °
Ni ×2 at 0.0037 0.0000 0.0022; neighbours 4 N at 1.84–1.91 Å
H ×4 at 0.5571 0.8014 0.1766; neighbours 1 N at 1.02 Å
H ×4 at 0.5408 0.1975 0.8564; neighbours 1 N at 1.02 Å
H ×4 at 0.3948 0.2053 0.9690; neighbours 1 N at 1.02 Å
C ×2 at 0.8027 0.0000 0.3620; neighbours 1 N at 1.17 Å, 1 S at 1.63 Å
C ×2 at 0.2028 0.0000 0.6378; neighbours 1 N at 1.17 Å, 1 S at 1.63 Å
S ×2 at 0.3112 0.0000 0.4438; neighbours 1 C at 1.63 Å
S ×2 at 0.6871 0.0000 0.5445; neighbours 1 C at 1.63 Å
N ×4 at 0.4995 0.2482 0.0005; neighbours 3 H at 1.02 Å, 1 Ni at 1.91 Å
N ×2 at 0.8811 0.0000 0.2232; neighbours 1 C at 1.17 Å, 1 Ni at 1.84 Å
N ×2 at 0.1277 0.0000 0.7833; neighbours 1 C at 1.17 Å, 1 Ni at 1.85 Å
Volume 183.6 Å³ per formula unit, formation energy -2.01 eV per formula unit

---

### NiH4C2N2S4
Space group P2_1/c (No. 14), 52 atoms in the conventional cell
Cell: a = 8.859 Å, b = 9.607 Å, c = 11.240 Å, β = 128.81 °
Ni ×4 at 0.2840 0.1077 0.3254; neighbours 4 S at 2.20 Å
H ×4 at 0.7653 0.2478 0.3076; neighbours 1 N at 1.01 Å
H ×4 at 0.8499 0.3130 0.4840; neighbours 1 N at 1.02 Å
H ×4 at 0.7972 0.9623 0.3354; neighbours 1 N at 1.02 Å
H ×4 at 0.7127 0.9006 0.1578; neighbours 1 N at 1.02 Å
C ×4 at 0.5980 0.2056 0.3690; neighbours 1 N at 1.31 Å, 2 S at 1.71 Å
C ×4 at 0.9645 0.0105 0.2757; neighbours 1 N at 1.31 Å, 2 S at 1.71 Å
S ×4 at 0.4155 0.1153 0.2114; neighbours 1 C at 1.71 Å, 1 Ni at 2.21 Å
S ×4 at 0.1410 0.1066 0.4310; neighbours 1 C at 1.71 Å, 1 Ni at 2.21 Å
S ×4 at 0.0144 0.9946 0.1513; neighbours 1 C at 1.72 Å, 1 Ni at 2.20 Å
S ×4 at 0.5531 0.2257 0.4962; neighbours 1 C at 1.72 Å, 1 Ni at 2.22 Å
N ×4 at 0.7529 0.2531 0.3911; neighbours 2 H at 1.01 Å, 1 C at 1.31 Å
N ×4 at 0.8119 0.9572 0.2528; neighbours 2 H at 1.02 Å, 1 C at 1.31 Å
Volume 186.4 Å³ per formula unit, formation energy -1.59 eV per formula unit

---

### NpH16C3N4O11
Space group C2/c (No. 15), 140 atoms in the conventional cell
Cell: a = 10.544 Å, b = 9.377 Å, c = 12.677 Å, β = 96.47 °
Np ×4 at 0.0000 0.1889 0.2500; neighbours 8 O at 1.78–2.43 Å
H ×8 at 0.0384 0.3527 0.4762; neighbours 1 N at 1.02 Å
H ×8 at 0.8934 0.7578 0.1646; neighbours 1 N at 1.02 Å
H ×8 at 0.1253 0.2198 0.5342; neighbours 1 N at 1.04 Å
H ×8 at 0.2365 0.2836 0.1324; neighbours 1 N at 1.03 Å
H ×8 at 0.3400 0.4012 0.0905; neighbours 1 N at 1.03 Å
H ×8 at 0.3269 0.3894 0.2207; neighbours 1 N at 1.02 Å
H ×8 at 0.8110 0.6164 0.4753; neighbours 1 N at 1.03 Å
H ×8 at 0.0795 0.6442 0.1087; neighbours 1 N at 1.03 Å
C ×8 at 0.6138 0.5370 0.0885; neighbours 3 O at 1.26–1.30 Å
C ×4 at 0.0000 0.4931 0.2500; neighbours 3 O at 1.27–1.30 Å
N ×8 at 0.3231 0.3330 0.1512; neighbours 4 H at 1.02 Å
N ×8 at 0.8922 0.6716 0.4635; neighbours 4 H at 1.02 Å
O ×8 at 0.1559 0.1912 0.3204; neighbours 1 Np at 1.78 Å
O ×8 at 0.1000 0.1747 0.0865; neighbours 1 C at 1.30 Å, 1 Np at 2.43 Å
O ×8 at 0.6665 0.5294 0.5189; neighbours 1 C at 1.26 Å
O ×8 at 0.5683 0.5267 0.6663; neighbours 1 C at 1.29 Å, 1 Np at 2.43 Å
O ×8 at 0.0354 0.4196 0.1719; neighbours 1 C at 1.30 Å, 1 Np at 2.43 Å
O ×4 at 0.0000 0.6280 0.2500; neighbours 1 C at 1.27 Å
Volume 311.3 Å³ per formula unit, formation energy -39.34 eV per formula unit

---

### NpH28C12N12O18
Space group C2/c (No. 15), 284 atoms in the conventional cell
Cell: a = 18.922 Å, b = 12.230 Å, c = 12.774 Å, β = 117.98 °
Np ×4 at 0.0000 0.4522 0.7500; neighbours 10 O at 2.36–2.51 Å
H ×8 at 0.8420 0.6252 0.7633; neighbours 1 O at 0.97 Å
H ×8 at 0.7774 0.6985 0.7707; neighbours 1 O at 0.97 Å
H ×8 at 0.8429 0.1860 0.4571; neighbours 1 N at 1.01 Å
H ×8 at 0.9440 0.2101 0.5612; neighbours 1 N at 1.02 Å
H ×8 at 0.0256 0.0618 0.6530; neighbours 1 N at 1.02 Å
H ×8 at 0.9802 0.9316 0.6377; neighbours 1 N at 1.02 Å
H ×8 at 0.2904 0.5144 0.4318; neighbours 1 N at 1.01 Å
H ×8 at 0.3535 0.4041 0.4992; neighbours 1 N at 1.01 Å
H ×8 at 0.8316 0.6260 0.5142; neighbours 1 N at 1.02 Å
H ×8 at 0.7630 0.7182 0.4109; neighbours 1 N at 1.01 Å
H ×8 at 0.8110 0.4375 0.4655; neighbours 1 N at 1.01 Å
H ×8 at 0.7197 0.3972 0.3451; neighbours 1 N at 1.01 Å
H ×8 at 0.1553 0.1623 0.2489; neighbours 1 N at 1.01 Å
H ×8 at 0.6439 0.5235 0.2098; neighbours 1 N at 1.01 Å
C ×8 at 0.8994 0.2444 0.7730; neighbours 2 O at 1.24–1.27 Å, 1 C at 1.54 Å
C ×8 at 0.8329 0.3194 0.6837; neighbours 2 O at 1.24–1.26 Å, 1 C at 1.54 Å
C ×8 at 0.9623 0.7087 0.6882; neighbours 2 O at 1.23–1.28 Å, 1 C at 1.55 Å
C ×8 at 0.9595 0.5289 0.9667; neighbours 2 O at 1.25 Å, 1 C at 1.53 Å
C ×8 at 0.4077 0.5515 0.5353; neighbours 3 N at 1.32–1.34 Å
C ×8 at 0.7364 0.5598 0.3682; neighbours 3 N at 1.32 Å
N ×8 at 0.8987 0.1580 0.5117; neighbours 2 H at 1.01 Å, 1 C at 1.33 Å
N ×8 at 0.4776 0.5112 0.6135; neighbours 2 H at 1.02 Å, 1 C at 1.32 Å
N ×8 at 0.3463 0.4837 0.4752; neighbours 2 H at 1.01 Å, 1 C at 1.34 Å
N ×8 at 0.7802 0.6406 0.4381; neighbours 2 H at 1.01 Å, 1 C at 1.33 Å
N ×8 at 0.7582 0.4566 0.3947; neighbours 2 H at 1.01 Å, 1 C at 1.32 Å
N ×8 at 0.6680 0.5827 0.2714; neighbours 2 H at 1.01 Å, 1 C at 1.33 Å
O ×8 at 0.9681 0.2886 0.8243; neighbours 1 C at 1.27 Å, 1 Np at 2.41 Å
O ×8 at 0.8829 0.1497 0.7872; neighbours 1 C at 1.24 Å
O ×8 at 0.7624 0.2898 0.6448; neighbours 1 C at 1.24 Å
O ×8 at 0.8578 0.4057 0.6574; neighbours 1 C at 1.26 Å, 1 Np at 2.44 Å
O ×8 at 0.9320 0.6137 0.6532; neighbours 1 C at 1.28 Å, 1 Np at 2.36 Å
O ×8 at 0.9368 0.7944 0.6331; neighbours 1 C at 1.23 Å
O ×8 at 0.9291 0.5308 0.8558; neighbours 1 C at 1.25 Å, 1 Np at 2.50 Å
O ×8 at 0.9306 0.5686 0.0283; neighbours 1 C at 1.25 Å, 1 Np at 2.51 Å
O ×8 at 0.8052 0.6853 0.7247; neighbours 2 H at 0.97 Å
Volume 652.6 Å³ per formula unit, formation energy -58.23 eV per formula unit